# Mixtures of solids and their lowest-energy products at 0 K (calculated)

AlCl3 + LiCl -> LiAlCl4   -0.14 ± 0.04 eV
Np2O5 + Gd2O3: no products of lower energy found
AlF3 + Rh: no products of lower energy found

Cr2Te3 + 3 Zn ⟶ 2 Cr + 3 ZnTe
Formation energies (kJ/mol): Cr2Te3 -170.8; Zn 0.0; Cr 0.0; ZnTe -117.2.
ΔE = 2×(0.0) + 3×(-117.2) − 1×(-170.8) − 3×(0.0) ≈ -181 ± 30 kJ/mol

In2S3 + 2 Ce ⟶ 2 In + Ce2S3
Formation energies (kJ/mol): In2S3 -358; Ce 0; In 0; Ce2S3 -1189.
ΔE = 2×(0) + 1×(-1189) − 1×(-358) − 2×(0) = -831 ± 20 kJ/mol

UO3 + Ba ⟶ BaUO3
Formation energies (kJ/mol): UO3 -1242.6; Ba 0.0; BaUO3 -1679.2.
ΔE = 1×(-1679.2) − 1×(-1242.6) − 1×(0.0) ≈ -437 ± 10 kJ/mol

ZrBr4 + AlBr3: no products of lower energy found

Gd2Te3 + TiTe2: no products of lower energy found

Sm2S3 + Sc2S3 ⟶ 2 SmScS3
Formation energies (kJ/mol): Sm2S3 -1152; Sc2S3 -1068; SmScS3 -1117.
ΔE = 2×(-1117) − 1×(-1152) − 1×(-1068) = -14 ± 20 kJ/mol

KCl + Tc: no products of lower energy found

Ce2Te3 + Bi: no products of lower energy found

PdI2 + 2 Ag ⟶ Pd + 2 AgI
Formation energies (eV): PdI2 -0.7962; Ag 0.0000; Pd 0.0000; AgI -0.6455.
ΔE = 1×(0.0000) + 2×(-0.6455) − 1×(-0.7962) − 2×(0.0000) ≈ -0.49 ± 0.1 eV

3 PaCl5 + 5 Y ⟶ 3 Pa + 5 YCl3   -15.80 ± 0.5 eV
2 AsBr3 + 3 Mg ⟶ 2 As + 3 MgBr2   -12.05 ± 0.2 eV
3 SnBr4 + 4 Ce ⟶ 3 Sn + 4 CeBr3   -24.33 ± 0.4 eV
2 Tb2Te3 + 15 Pt ⟶ 4 TbPt3 + 3 PtTe2   -2.91 ± 1 eV